Relaxed crystal structures (computed, ±0.03 eV/atom)

### Na3MgCo5O10
Space group P1 (No. 1), 19 atoms in the conventional cell
Cell: a = 4.903 Å, b = 5.885 Å, c = 7.458 Å, α = 95.22 °, β = 109.18 °, γ = 113.84 °
Na ×1 at 0.1248 0.5038 0.7252
Na ×1 at 0.5358 0.5031 0.5459
Na ×1 at 0.3032 0.4979 0.0854
Mg ×1 at 0.9048 0.5011 0.2857
Co ×1 at 0.0125 0.9963 0.0105
Co ×1 at 0.4231 0.0113 0.8131
Co ×1 at 0.2185 0.0065 0.4117
Co ×1 at 0.8172 0.9968 0.6094
Co ×1 at 0.6148 0.9956 0.2105
O ×1 at 0.8623 0.1851 0.8443
O ×1 at 0.4781 0.2014 0.0603
O ×1 at 0.5745 0.8164 0.9722
O ×1 at 0.2533 0.1887 0.6471
O ×1 at 0.3544 0.8014 0.5643
O ×1 at 0.0583 0.2085 0.2518
O ×1 at 0.9816 0.8181 0.7775
O ×1 at 0.6704 0.2018 0.4460
O ×1 at 0.7731 0.7902 0.3668
O ×1 at 0.1652 0.8000 0.1778
Volume 179.6 Å³ per formula unit, formation energy −1.606 eV/atom

### Ba3Cu6La3O14
Space group Fmm2 (No. 42), 104 atoms in the conventional cell
Cell: a = 7.672 Å, b = 7.842 Å, c = 23.300 Å
Ba ×4 at 0.5000 0.0000 0.9106
Ba ×4 at 0.0000 0.0000 0.9086
Ba ×4 at 0.5000 0.0000 0.5902
La ×4 at 0.0000 0.0000 0.7499
La ×4 at 0.5000 0.0000 0.7492
La ×4 at 0.0000 0.0000 0.5920
Cu ×8 at 0.2500 0.7500 0.8264
Cu ×8 at 0.2500 0.7500 0.6727
Cu ×8 at 0.2500 0.7500 0.5016
O ×8 at 0.2500 0.7500 0.9226
O ×8 at 0.2500 0.7500 0.5808
O ×8 at 0.7505 0.0000 0.8157
O ×8 at 0.5000 0.7513 0.8141
O ×8 at 0.7514 0.0000 0.6799
O ×8 at 0.0000 0.2421 0.6784
O ×8 at 0.2157 0.0000 0.5075
Volume 350.5 Å³ per formula unit, formation energy −2.168 eV/atom